# Crystal structures (calculated, from a machine-learned potential, ±3 kJ/mol per atom)

### Mn2FeO6
Space group C2/m (No. 12), 18 atoms in the conventional cell
Cell: a = 12.063 Å, b = 2.852 Å, c = 5.513 Å, β = 100.76 °
Mn ×4 at 0.1661 0.0000 0.8325; neighbours 6 O at 1.90 Å
Fe ×2 at 0.5000 0.0000 0.5000; neighbours 6 O at 1.88 Å
O ×4 at 0.1576 0.5000 0.6005; neighbours 1 Fe at 1.88 Å, 2 Mn at 1.91 Å
O ×4 at 0.3257 0.0000 0.9369; neighbours 3 Mn at 1.90 Å
O ×4 at 0.4932 0.5000 0.2722; neighbours 2 Fe at 1.89 Å, 1 Mn at 1.90 Å
Volume 93.2 Å³ per formula unit, formation energy −1356 kJ/mol

---

### MnFe4O5
Space group I4/m (No. 87), 20 atoms in the conventional cell
Cell: a = 6.785 Å, c = 4.385 Å
Mn ×2 at 0.5000 0.5000 0.5000; neighbours 6 O at 2.19 Å
Fe ×8 at 0.5961 0.8012 0.0000; neighbours 6 O at 2.06–2.22 Å
O ×8 at 0.6951 0.1125 0.0000; neighbours 5 Fe at 2.06–2.22 Å, 1 Mn at 2.20 Å
O ×2 at 0.5000 0.5000 0.0000; neighbours 4 Fe at 2.15 Å, 2 Mn at 2.19 Å
Volume 101.0 Å³ per formula unit, formation energy −1452 kJ/mol

---

### Mn23FeO32
Space group P-1 (No. 2), 56 atoms in the conventional cell
Cell: a = 6.194 Å, b = 10.252 Å, c = 10.257 Å, α = 105.87 °, β = 94.50 °, γ = 94.24 °
Mn ×2 at 0.9922 0.9362 0.8138; neighbours 4 O at 2.02–2.06 Å
Mn ×2 at 0.5014 0.0637 0.6867; neighbours 4 O at 2.02–2.04 Å
Mn ×2 at 0.5019 0.4378 0.8121; neighbours 4 O at 2.03 Å
Mn ×2 at 0.0020 0.2504 0.7492; neighbours 6 O at 1.93–2.25 Å
Mn ×2 at 0.7520 0.2502 0.4994; neighbours 6 O at 1.93–2.26 Å
Mn ×2 at 0.4929 0.7514 0.7517; neighbours 6 O at 1.93–2.27 Å
Mn ×2 at 0.9986 0.5631 0.6884; neighbours 4 O at 2.03 Å
Mn ×1 at 0.5000 0.5000 0.5000; neighbours 6 O at 1.93–2.25 Å
Mn ×2 at 0.2515 0.2496 0.4987; neighbours 6 O at 1.93–2.26 Å
Mn ×1 at 0.0000 0.0000 0.5000; neighbours 6 O at 1.93–2.24 Å
Mn ×2 at 0.7547 0.2502 0.9992; neighbours 6 O at 1.92–2.26 Å
Mn ×2 at 0.7442 0.7512 0.0031; neighbours 6 O at 1.93–2.26 Å
Mn ×1 at 0.0000 0.5000 0.0000; neighbours 6 O at 1.93–2.26 Å
Fe ×1 at 0.5000 0.0000 0.0000; neighbours 6 O at 1.99–2.12 Å
O ×2 at 0.7744 0.1353 0.6199; neighbours 4 Mn at 1.93–2.24 Å
O ×2 at 0.9956 0.3570 0.6202; neighbours 4 Mn at 1.93–2.26 Å
O ×2 at 0.4952 0.3705 0.6059; neighbours 4 Mn at 1.93–2.25 Å
O ×2 at 0.9920 0.8714 0.6079; neighbours 4 Mn at 1.93–2.26 Å
O ×2 at 0.2282 0.1293 0.6139; neighbours 4 Mn at 1.93–2.25 Å
O ×2 at 0.7253 0.6307 0.6171; neighbours 4 Mn at 1.93–2.27 Å
O ×2 at 0.7290 0.3659 0.3794; neighbours 4 Mn at 1.93–2.25 Å
O ×2 at 0.5088 0.1430 0.3778; neighbours 4 Mn at 1.93–2.26 Å
O ×2 at 0.9994 0.3702 0.1058; neighbours 4 Mn at 1.93–2.26 Å
O ×2 at 0.7374 0.1326 0.1163; neighbours 3 Mn at 1.92–2.23 Å, 1 Fe at 1.99 Å
O ×2 at 0.7710 0.6342 0.1214; neighbours 4 Mn at 1.93–2.26 Å
O ×2 at 0.9899 0.8568 0.1222; neighbours 4 Mn at 1.93–2.25 Å
O ×2 at 0.2864 0.1271 0.1139; neighbours 3 Mn at 1.96–2.06 Å, 1 Fe at 2.12 Å
O ×2 at 0.4961 0.3562 0.1205; neighbours 4 Mn at 1.93–2.26 Å
O ×2 at 0.7751 0.3711 0.8842; neighbours 4 Mn at 1.93–2.25 Å
O ×2 at 0.5104 0.1330 0.8910; neighbours 3 Mn at 1.92–2.22 Å, 1 Fe at 1.99 Å
Volume 621.4 Å³ per formula unit, formation energy −11240 kJ/mol

---

### Mn9FeO10
Space group P-1 (No. 2), 20 atoms in the conventional cell
Cell: a = 3.115 Å, b = 6.986 Å, c = 10.334 Å, α = 78.06 °, β = 89.53 °, γ = 77.23 °
Mn ×1 at 0.5000 0.0000 0.5000; neighbours 6 O at 2.20 Å
Mn ×2 at 0.1089 0.8013 0.2988; neighbours 6 O at 2.20–2.27 Å
Mn ×2 at 0.1979 0.6000 0.6004; neighbours 6 O at 2.20–2.21 Å
Mn ×2 at 0.5998 0.7990 0.8021; neighbours 6 O at 2.18–2.23 Å
Mn ×2 at 0.6985 0.6027 0.0986; neighbours 6 O at 2.18–2.23 Å
Fe ×1 at 0.0000 0.0000 0.0000; neighbours 6 O at 2.09–2.24 Å
O ×2 at 0.0460 0.9003 0.6507; neighbours 6 Mn at 2.20–2.23 Å
O ×2 at 0.4223 0.0958 0.8555; neighbours 2 Fe at 2.09–2.24 Å, 4 Mn at 2.20–2.27 Å
O ×2 at 0.6515 0.7009 0.4490; neighbours 6 Mn at 2.20–2.21 Å
O ×2 at 0.2534 0.5021 0.2501; neighbours 6 Mn at 2.19–2.23 Å
O ×2 at 0.1496 0.6992 0.9498; neighbours 5 Mn at 2.18–2.22 Å, 1 Fe at 2.22 Å
Volume 214.4 Å³ per formula unit, formation energy −3809 kJ/mol